Crystal structure (calculated, ±0.7 kcal/mol per atom)

### CdW6Br14
Space group Pn-3 (No. 201), 84 atoms in the conventional cell, origin choice 2
Cell: a = 13.272 Å
Cd ×4 at 0.5000 0.5000 0.5000; neighbours 6 Br at 2.76 Å
W ×24 at 0.0246 0.6344 0.5305; neighbours 5 Br at 2.60–2.63 Å, 4 W at 2.63 Å
Br ×24 at 0.9222 0.6878 0.3714; neighbours 3 W at 2.60 Å
Br ×24 at 0.3204 0.4188 0.5659; neighbours 1 W at 2.62 Å, 1 Cd at 2.76 Å
Br ×8 at 0.1402 0.1402 0.1402; neighbours 3 W at 2.63 Å
Volume 584.5 Å³ per formula unit, formation energy −297 kcal/mol
Same arrangement of atoms: FeW6Cl14, CoW6Cl14, HgMo6Cl14


Crystal structures (±5 kJ/mol per atom)

### Mo2P3O14
Space group P1 (No. 1), 19 atoms in the conventional cell
Cell: a = 6.390 Å, b = 6.391 Å, c = 9.002 Å, α = 110.24 °, β = 106.78 °, γ = 90.02 °
Mo ×1; neighbours 6 O at 1.66–2.10 Å
Mo ×1; neighbours 6 O at 1.66–2.16 Å
P ×1; neighbours 4 O at 1.51–1.56 Å
P ×1; neighbours 4 O at 1.51–1.56 Å
P ×1; neighbours 4 O at 1.47–1.58 Å
O ×1; neighbours 1 P at 1.56 Å, 1 Mo at 1.94 Å
O ×1; neighbours 1 P at 1.51 Å, 1 Mo at 2.00 Å
O ×1; neighbours 1 P at 1.56 Å, 1 Mo at 1.95 Å
O ×1; neighbours 1 P at 1.51 Å, 1 Mo at 2.00 Å
O ×1; neighbours 1 P at 1.49 Å, 1 Mo at 2.10 Å
O ×1; neighbours 1 P at 1.47 Å, 1 Mo at 2.16 Å
O ×1; neighbours 1 P at 1.55 Å, 1 Mo at 1.97 Å
O ×1; neighbours 1 P at 1.51 Å, 1 Mo at 1.99 Å
O ×1; neighbours 1 Mo at 1.66 Å
O ×1; neighbours 1 Mo at 1.66 Å
O ×1; neighbours 1 P at 1.54 Å, 1 Mo at 1.98 Å
O ×1; neighbours 1 P at 1.51 Å, 1 Mo at 2.00 Å
O ×1; neighbours 1 P at 1.58 Å
O ×1; neighbours 1 P at 1.58 Å
Volume 328.2 Å³ per formula unit, formation energy -3633 kJ/mol

### Li2Mn3TiO8
Space group Cmc2_1 (No. 36), 56 atoms in the conventional cell
Cell: a = 5.676 Å, b = 10.294 Å, c = 9.387 Å
Li ×4; neighbours 4 O at 1.92–2.01 Å
Li ×4; neighbours 4 O at 1.78–1.95 Å
Ti ×4; neighbours 6 O at 1.89–2.12 Å
Mn ×8; neighbours 6 O at 1.91–2.25 Å, 1 Mn at 2.80 Å
Mn ×4; neighbours 6 O at 1.85–1.96 Å
O ×8; neighbours 1 Ti at 1.89 Å, 1 Li at 1.92 Å, 2 Mn at 1.96–2.25 Å
O ×8; neighbours 2 Mn at 1.85–2.16 Å, 1 Li at 1.92 Å, 1 Ti at 2.03 Å
O ×4; neighbours 3 Mn at 1.91 Å, 1 Li at 2.01 Å
O ×4; neighbours 1 Li at 1.78 Å, 3 Mn at 1.90 Å
O ×4; neighbours 2 Mn at 1.95 Å, 1 Li at 1.95 Å, 1 Ti at 1.97 Å
O ×4; neighbours 2 Mn at 1.93 Å, 1 Li at 1.95 Å, 1 Ti at 2.12 Å
Volume 137.1 Å³ per formula unit, formation energy -3195 kJ/mol

### CaCoFe2O7
Space group P2_1/c (No. 14), 88 atoms in the conventional cell
Cell: a = 6.855 Å, b = 13.919 Å, c = 10.532 Å, β = 107.84 °
Ca ×4; neighbours 9 O at 2.40–2.85 Å
Ca ×4; neighbours 8 O at 2.34–2.51 Å
Fe ×4; neighbours 4 O at 1.65–1.79 Å
Fe ×4; neighbours 5 O at 1.69–1.90 Å
Fe ×4; neighbours 6 O at 1.88–2.27 Å
Fe ×4; neighbours 5 O at 1.77–2.01 Å
Co ×4; neighbours 6 O at 1.82–1.93 Å
Co ×4; neighbours 6 O at 1.81–1.93 Å
O ×4; neighbours 1 Fe at 1.65 Å, 2 Ca at 2.37–2.51 Å
O ×4; neighbours 1 Fe at 1.77 Å, 1 Co at 1.88 Å, 2 Ca at 2.38–2.80 Å
O ×4; neighbours 1 Fe at 1.71 Å, 1 Co at 1.93 Å, 1 Ca at 2.58 Å
O ×4; neighbours 2 Fe at 1.81–2.27 Å, 1 Co at 1.87 Å, 1 Ca at 2.42 Å
O ×4; neighbours 1 Fe at 1.77 Å, 1 Co at 1.87 Å, 1 Ca at 2.45 Å
O ×4; neighbours 2 Co at 1.90–1.93 Å, 1 Fe at 1.91 Å, 1 Ca at 2.47 Å
O ×4; neighbours 1 Fe at 1.77 Å, 1 Co at 1.84 Å, 1 Ca at 2.40 Å
O ×4; neighbours 1 Fe at 1.69 Å, 2 Ca at 2.38–2.46 Å
O ×4; neighbours 2 Fe at 1.77–1.91 Å, 1 Ca at 2.42 Å
O ×4; neighbours 2 Fe at 1.88–1.90 Å, 2 Ca at 2.34–2.75 Å
O ×4; neighbours 2 Co at 1.81–1.83 Å, 1 Fe at 1.92 Å
O ×4; neighbours 2 Fe at 1.79–2.08 Å, 1 Co at 1.89 Å, 1 Ca at 2.45 Å
O ×4; neighbours 1 Co at 1.89 Å, 2 Fe at 1.93–2.01 Å, 1 Ca at 2.39 Å
O ×4; neighbours 1 Co at 1.82 Å, 2 Fe at 1.90–2.02 Å, 1 Ca at 2.85 Å
Volume 119.6 Å³ per formula unit, formation energy -1620 kJ/mol

### Ba2AlV2F11
Space group P3_2 (No. 145), 48 atoms in the conventional cell
Cell: a = 7.316 Å, c = 14.188 Å
Ba ×3; neighbours 12 F at 2.62–3.37 Å
Ba ×3; neighbours 11 F at 2.59–3.38 Å
Al ×3; neighbours 6 F at 1.72–1.91 Å
V ×3; neighbours 6 F at 2.02–2.20 Å
V ×3; neighbours 6 F at 2.02–2.21 Å
F ×3; neighbours 2 V at 2.05 Å, 2 Ba at 2.74–2.84 Å
F ×3; neighbours 1 V at 2.03 Å, 2 Ba at 2.63–2.68 Å
F ×3; neighbours 1 Al at 1.83 Å, 1 V at 2.13 Å, 2 Ba at 2.70–2.98 Å
F ×3; neighbours 1 V at 2.03 Å, 3 Ba at 2.72–2.92 Å
F ×3; neighbours 1 Al at 1.77 Å, 3 Ba at 2.67–3.23 Å
F ×3; neighbours 2 V at 2.02 Å, 1 Ba at 2.73 Å
F ×3; neighbours 1 Al at 1.72 Å, 2 Ba at 2.59–3.37 Å
F ×3; neighbours 1 V at 2.05 Å, 3 Ba at 2.62–3.38 Å
F ×3; neighbours 1 Al at 1.91 Å, 2 V at 2.17–2.20 Å, 1 Ba at 2.89 Å
F ×3; neighbours 1 Al at 1.80 Å, 1 V at 2.07 Å, 2 Ba at 2.93–3.30 Å
F ×3; neighbours 1 Al at 1.81 Å, 1 V at 2.21 Å, 2 Ba at 2.80–3.36 Å
Volume 219.2 Å³ per formula unit, formation energy -5628 kJ/mol

### Na2Co3H10S3O18
Space group Cmc2_1 (No. 36), 144 atoms in the conventional cell
Cell: a = 19.652 Å, b = 7.164 Å, c = 10.015 Å
Na ×8; neighbours 6 O at 2.30–2.72 Å
Co ×8; neighbours 6 O at 2.04–2.15 Å
Co ×4; neighbours 6 O at 2.05–2.17 Å
H ×4; neighbours 1 O at 0.96 Å
H ×8; neighbours 1 O at 0.98 Å
H ×8; neighbours 1 O at 0.98 Å
H ×4; neighbours 1 O at 0.97 Å
H ×8; neighbours 1 O at 0.97 Å
H ×8; neighbours 1 O at 0.97 Å
S ×4; neighbours 4 O at 1.46–1.49 Å
S ×8; neighbours 4 O at 1.46–1.49 Å
O ×4; neighbours 1 S at 1.49 Å, 1 Co at 2.17 Å
O ×8; neighbours 1 S at 1.48 Å, 1 Co at 2.04 Å, 1 Na at 2.72 Å
O ×8; neighbours 1 S at 1.49 Å, 1 Co at 2.12 Å, 1 Na at 2.53 Å
O ×8; neighbours 2 H at 0.97 Å, 1 Co at 2.15 Å, 1 Na at 2.39 Å
O ×4; neighbours 1 H at 0.97 Å, 3 Co at 2.05 Å
O ×4; neighbours 1 S at 1.46 Å, 1 Co at 2.15 Å
O ×8; neighbours 1 S at 1.47 Å, 1 Co at 2.06 Å
O ×8; neighbours 1 S at 1.46 Å, 1 Na at 2.30 Å
O ×8; neighbours 1 S at 1.48 Å, 1 Co at 2.11 Å, 1 Na at 2.35 Å
O ×4; neighbours 1 H at 0.96 Å, 3 Co at 2.06–2.12 Å
O ×8; neighbours 2 H at 0.97 Å, 1 Na at 2.39 Å
Volume 352.5 Å³ per formula unit, formation energy -5160 kJ/mol

### Ca2Fe4BiVO12
Space group P-1 (No. 2), 80 atoms in the conventional cell
Cell: a = 10.727 Å, b = 10.742 Å, c = 10.746 Å, α = 109.38 °, β = 109.61 °, γ = 109.33 °
Ca ×2; neighbours 8 O at 2.37–2.53 Å
Ca ×2; neighbours 8 O at 2.38–2.57 Å
Ca ×2; neighbours 8 O at 2.35–2.60 Å
Ca ×2; neighbours 8 O at 2.37–2.56 Å
V ×1; neighbours 6 O at 1.89 Å
V ×1; neighbours 6 O at 1.88–1.90 Å
V ×1; neighbours 6 O at 1.88 Å
V ×1; neighbours 6 O at 1.88–1.90 Å
Fe ×2; neighbours 4 O at 1.81–1.88 Å
Fe ×2; neighbours 4 O at 1.85–1.87 Å
Fe ×2; neighbours 4 O at 1.81–1.88 Å
Fe ×2; neighbours 4 O at 1.84–1.88 Å
Fe ×2; neighbours 4 O at 1.82–1.89 Å
Fe ×1; neighbours 6 O at 1.98–2.01 Å
Fe ×1; neighbours 6 O at 2.00–2.03 Å
Fe ×2; neighbours 4 O at 1.84–1.87 Å
Fe ×1; neighbours 6 O at 1.99–2.03 Å
Fe ×1; neighbours 6 O at 1.98–2.03 Å
Bi ×2; neighbours 8 O at 2.35–2.65 Å
Bi ×2; neighbours 8 O at 2.30–2.69 Å
O ×2; neighbours 1 Fe at 1.89 Å, 1 V at 1.89 Å, 2 Ca at 2.42–2.54 Å
O ×2; neighbours 1 Fe at 1.87 Å, 1 V at 1.89 Å, 1 Ca at 2.53 Å, 1 Bi at 2.54 Å
O ×2; neighbours 1 Fe at 1.87 Å, 1 V at 1.88 Å, 2 Ca at 2.41–2.55 Å
O ×2; neighbours 1 Fe at 1.88 Å, 1 V at 1.89 Å, 2 Ca at 2.43–2.53 Å
O ×2; neighbours 1 Fe at 1.87 Å, 1 V at 1.90 Å, 2 Ca at 2.40–2.52 Å
O ×2; neighbours 1 Fe at 1.88 Å, 1 V at 1.88 Å, 2 Ca at 2.44–2.57 Å
O ×2; neighbours 1 Fe at 1.87 Å, 1 V at 1.90 Å, 2 Ca at 2.43–2.51 Å
O ×2; neighbours 2 Fe at 1.84–1.98 Å, 1 Bi at 2.40 Å, 1 Ca at 2.51 Å
O ×2; neighbours 2 Fe at 1.82–1.99 Å, 2 Ca at 2.37–2.44 Å
O ×2; neighbours 2 Fe at 1.85–2.03 Å, 1 Ca at 2.38 Å, 1 Bi at 2.38 Å
O ×2; neighbours 2 Fe at 1.81–2.00 Å, 2 Ca at 2.35–2.46 Å
O ×2; neighbours 2 Fe at 1.85–2.01 Å, 2 Bi at 2.35–2.62 Å
O ×2; neighbours 1 Fe at 1.87 Å, 1 V at 1.89 Å, 2 Ca at 2.40–2.54 Å
O ×2; neighbours 1 Fe at 1.87 Å, 1 V at 1.89 Å, 1 Ca at 2.41 Å, 1 Bi at 2.69 Å
O ×2; neighbours 2 Fe at 1.81–1.98 Å, 1 Ca at 2.37 Å, 1 Bi at 2.65 Å
O ×2; neighbours 1 Fe at 1.87 Å, 1 V at 1.88 Å, 2 Ca at 2.43–2.60 Å
O ×2; neighbours 2 Fe at 1.88–2.02 Å, 2 Bi at 2.38–2.47 Å
O ×2; neighbours 2 Fe at 1.85–2.00 Å, 1 Bi at 2.36 Å, 1 Ca at 2.50 Å
O ×2; neighbours 2 Fe at 1.88–2.03 Å, 1 Bi at 2.30 Å, 1 Ca at 2.40 Å
O ×2; neighbours 1 Fe at 1.88 Å, 1 V at 1.89 Å, 1 Bi at 2.50 Å, 1 Ca at 2.56 Å
O ×2; neighbours 2 Fe at 1.85–2.00 Å, 1 Bi at 2.31 Å, 1 Ca at 2.53 Å
O ×2; neighbours 1 Fe at 1.87 Å, 1 V at 1.90 Å, 1 Ca at 2.40 Å, 1 Bi at 2.61 Å
O ×2; neighbours 2 Fe at 1.86–2.03 Å, 1 Bi at 2.37 Å, 1 Ca at 2.40 Å
O ×2; neighbours 2 Fe at 1.84–2.01 Å, 1 Bi at 2.34 Å, 1 Ca at 2.50 Å
Volume 238.6 Å³ per formula unit, formation energy -4060 kJ/mol